## Crystal structure (calculated, ±0.03 eV/atom)

NaBiSe2
Space group Pm (No. 6), 4 atoms in the conventional cell
Cell: a = 4.245 Å, b = 4.163 Å, c = 6.070 Å, β = 92.06 °
Na ×1 at 0.0074 0.0000 0.9923; neighbours 6 Se at 2.97–3.09 Å
Bi ×1 at 0.4661 0.5000 0.5485; neighbours 6 Se at 2.59–3.49 Å
Se ×1 at 0.0188 0.0000 0.4837; neighbours 4 Bi at 2.84–3.17 Å, 2 Na at 2.98–3.09 Å
Se ×1 at 0.5078 0.5000 0.9754; neighbours 2 Bi at 2.59–3.49 Å, 4 Na at 2.97 Å
Volume 107.2 Å³ per formula unit, formation energy -0.711 eV/atom

---

## Polymorphs of CuBiSeO (±3 kJ/mol)

1) P4/nmm, 67.5 Å³ per formula unit, relative energy 0.0 kJ/mol; a = 3.902 Å, c = 8.871 Å; origin choice 2
   Cu (0.750, 0.250, 0.500): 4 Se at 2.50 Å
   Bi (0.750, 0.750, 0.860): 4 O at 2.31 Å, 4 Se at 3.20 Å
   Se (0.250, 0.250, 0.676): 4 Cu at 2.50 Å, 4 Bi at 3.20 Å
   O (0.250, 0.750, 0.000): 4 Bi at 2.31 Å
2) Pm, 71.7 Å³ per formula unit, relative energy 99.7 kJ/mol; a = 3.597 Å, b = 3.561 Å, c = 5.824 Å, β = 105.9 °
   Cu (0.666, 0.500, 0.517): 1 O at 2.09 Å, 4 Se at 2.53–2.63 Å
   Bi (0.042, 0.000, 0.045): 2 O at 2.22 Å, 3 Se at 2.76–3.43 Å
   Se (0.184, 0.000, 0.604): 4 Cu at 2.53–2.63 Å, 3 Bi at 2.76–3.43 Å
   O (0.420, 0.500, 0.147): 1 Cu at 2.09 Å, 2 Bi at 2.22 Å

---

## Crystal structures (±3 kJ/mol per atom)

Bi2Se3
Space group P1 (No. 1), 5 atoms in the conventional cell
Cell: a = 5.045 Å, b = 5.047 Å, c = 6.521 Å, α = 75.16 °, β = 75.79 °, γ = 71.04 °
Bi ×1 at 0.1677 0.1765 0.3155
Bi ×1 at 0.8238 0.8010 0.6577
Se ×1 at 0.0252 0.0423 0.9813
Se ×1 at 0.3004 0.3264 0.7163
Se ×1 at 0.6829 0.6538 0.3292
Volume 149.4 Å³ per formula unit, formation energy -59 kJ/mol

---

SrBiSe3
Space group P2_12_12_1 (No. 19), 80 atoms in the conventional cell
Cell: a = 4.236 Å, b = 15.630 Å, c = 33.355 Å
Sr ×4 at 0.7580 0.8141 0.3270
Sr ×4 at 0.2277 0.3836 0.0465
Sr ×4 at 0.6990 0.0331 0.0772
Sr ×4 at 0.2697 0.4628 0.2923
Bi ×4 at 0.2582 0.1992 0.6105
Bi ×4 at 0.2606 0.1289 0.4852
Bi ×4 at 0.7607 0.2036 0.2716
Bi ×4 at 0.2690 0.0542 0.3607
Se ×4 at 0.4003 0.8054 0.5918
Se ×4 at 0.1968 0.8622 0.7226
Se ×4 at 0.2565 0.1358 0.7606
Se ×4 at 0.7573 0.8324 0.6475
Se ×4 at 0.2851 0.0372 0.6375
Se ×4 at 0.7503 0.7715 0.5362
Se ×4 at 0.7741 0.0197 0.3087
Se ×4 at 0.2852 0.9669 0.5093
Se ×4 at 0.2279 0.1068 0.8858
Se ×4 at 0.2982 0.2607 0.3320
Se ×4 at 0.7831 0.0987 0.4292
Se ×4 at 0.7970 0.1658 0.5500
Volume 138.0 Å³ per formula unit, formation energy -541 kJ/mol

---

Sr4Bi6Se13
Space group P2_1/m (No. 11), 46 atoms in the conventional cell
Cell: a = 16.937 Å, b = 4.216 Å, c = 18.381 Å, β = 90.67 °
Sr ×2 at 0.9875 0.7500 0.2467
Sr ×2 at 0.7280 0.7500 0.1798
Sr ×2 at 0.5154 0.7500 0.3424
Sr ×2 at 0.2555 0.7500 0.2698
Bi ×2 at 0.3294 0.2500 0.4762
Bi ×2 at 0.1754 0.7500 0.6200
Bi ×2 at 0.9172 0.7500 0.5794
Bi ×2 at 0.6860 0.2500 0.9585
Bi ×2 at 0.4930 0.7500 0.8780
Bi ×2 at 0.8922 0.7500 0.9783
Se ×2 at 0.1159 0.2500 0.2756
Se ×2 at 0.3763 0.2500 0.3345
Se ×2 at 0.5685 0.2500 0.4864
Se ×2 at 0.2363 0.2500 0.1273
Se ×2 at 0.6051 0.2500 0.2383
Se ×2 at 0.6054 0.7500 0.0411
Se ×2 at 0.8563 0.2500 0.2356
Se ×2 at 0.5800 0.2500 0.8171
Se ×2 at 0.8034 0.2500 0.0630
Se ×2 at 0.9778 0.2500 0.9121
Se ×2 at 0.1991 0.7500 0.4412
Se ×2 at 0.9583 0.7500 0.4093
Se ×2 at 0.7170 0.7500 0.3580
Volume 656.2 Å³ per formula unit, formation energy -2278 kJ/mol

---

Bi4Te3Se3
Space group Cm (No. 8), 20 atoms in the conventional cell
Cell: a = 19.875 Å, b = 4.246 Å, c = 7.351 Å, β = 97.11 °
Bi ×2 at 0.5950 0.5000 0.7034
Bi ×2 at 0.5957 0.0000 0.1927
Bi ×2 at 0.9086 0.5000 0.8021
Bi ×2 at 0.9053 0.0000 0.3021
Te ×2 at 0.6850 0.5000 0.3950
Te ×2 at 0.8169 0.0000 0.6103
Te ×2 at 0.8160 0.5000 0.1008
Se ×2 at 0.5009 0.5000 0.0019
Se ×2 at 0.5027 0.0000 0.5001
Se ×2 at 0.6737 0.0000 0.8916
Volume 307.8 Å³ per formula unit, formation energy -245 kJ/mol

---

Tl2Bi2Te3Se
Space group Imm2 (No. 44), 16 atoms in the conventional cell
Cell: a = 6.282 Å, b = 6.331 Å, c = 12.711 Å
Tl ×2 at 0.5000 0.0000 0.5016
Tl ×2 at 0.0000 0.0000 0.7600
Bi ×2 at 0.0000 0.5000 0.5025
Bi ×2 at 0.5000 0.5000 0.7381
Te ×2 at 0.0000 0.5000 0.7441
Te ×2 at 0.5000 0.5000 0.9928
Te ×2 at 0.5000 0.0000 0.7563
Se ×2 at 0.5000 0.5000 0.5112
Volume 252.8 Å³ per formula unit, formation energy -163 kJ/mol

---

Tl9BiSe6
Space group I4/m (No. 87), 32 atoms in the conventional cell
Cell: a = 8.389 Å, c = 12.558 Å
Tl ×16 at 0.8522 0.3481 0.1561
Tl ×2 at 0.0000 0.0000 0.0000
Bi ×2 at 0.5000 0.5000 0.0000
Se ×4 at 0.0000 0.0000 0.2632
Se ×8 at 0.6744 0.8508 0.5000
Volume 441.8 Å³ per formula unit, formation energy -517 kJ/mol

---

## Lowest-energy products of mixtures of solids, 0 K

Bi2Se3 + Np2Se5: no products of lower energy found

ThF4 + NbF5: no products of lower energy found

Dy2Te3 + Ir: no products of lower energy found